Crystal structures (calculated, machine-learned potential, ±0.03 eV/atom)

Pb8P2O13
Space group C2/m (No. 12), 92 atoms in the conventional cell
Cell: a = 10.572 Å, b = 10.131 Å, c = 14.291 Å, β = 98.29 °
P ×4; neighbours 4 O at 1.54 Å
P ×4; neighbours 4 O at 1.54 Å
Pb ×8; neighbours 6 O at 2.19–2.88 Å
Pb ×8; neighbours 5 O at 2.18–2.94 Å
Pb ×4; neighbours 5 O at 2.19–2.92 Å
Pb ×4; neighbours 5 O at 2.16–2.62 Å
Pb ×4; neighbours 5 O at 2.28–2.66 Å
Pb ×4; neighbours 5 O at 2.25–2.60 Å
O ×8; neighbours 1 P at 1.54 Å, 3 Pb at 2.60–2.88 Å
O ×4; neighbours 1 P at 1.55 Å, 3 Pb at 2.38–2.94 Å
O ×8; neighbours 1 P at 1.55 Å, 2 Pb at 2.32–2.76 Å
O ×4; neighbours 1 P at 1.54 Å, 3 Pb at 2.66–2.78 Å
O ×8; neighbours 4 Pb at 2.19–2.58 Å
O ×4; neighbours 4 Pb at 2.16–2.51 Å
O ×8; neighbours 1 P at 1.55 Å, 3 Pb at 2.41–2.92 Å
O ×8; neighbours 4 Pb at 2.18–2.36 Å
Volume 378.6 Å³ per formula unit, formation energy -1.664 eV/atom

CsPSO2
Space group P-1 (No. 2), 20 atoms in the conventional cell
Cell: a = 7.633 Å, b = 7.867 Å, c = 8.528 Å, α = 83.60 °, β = 65.42 °, γ = 75.76 °
Cs ×2; neighbours 4 O at 2.94–3.49 Å, 5 S at 3.61–4.09 Å
Cs ×2; neighbours 6 O at 2.97–4.06 Å, 5 S at 3.61–4.20 Å
P ×2; neighbours 3 O at 1.48–1.63 Å, 1 S at 1.96 Å
P ×2; neighbours 3 O at 1.48–1.62 Å, 1 S at 1.96 Å
S ×2; neighbours 1 P at 1.96 Å, 5 Cs at 3.61–4.09 Å
S ×2; neighbours 1 P at 1.96 Å, 5 Cs at 3.61–4.20 Å
O ×2; neighbours 1 P at 1.48 Å, 3 Cs at 2.96–4.06 Å
O ×2; neighbours 1 P at 1.48 Å, 3 Cs at 2.94–3.34 Å
O ×2; neighbours 2 P at 1.62 Å, 2 Cs at 3.28–3.91 Å
O ×2; neighbours 2 P at 1.62 Å, 2 Cs at 3.42–3.49 Å
Volume 112.8 Å³ per formula unit, formation energy -1.989 eV/atom

NbWO7
Space group Cc (No. 9), 36 atoms in the conventional cell
Cell: a = 10.215 Å, b = 10.411 Å, c = 7.298 Å, β = 133.17 °
Nb ×4; neighbours 6 O at 1.82–2.14 Å
W ×4; neighbours 6 O at 1.75–2.20 Å
O ×4; neighbours 2 W at 1.75–2.20 Å
O ×4; neighbours 2 Nb at 1.82–2.07 Å
O ×4; neighbours 1 W at 2.05 Å, 1 Nb at 2.13 Å
O ×4; neighbours 1 W at 1.85 Å, 1 Nb at 1.95 Å
O ×4; neighbours 1 W at 1.78 Å, 1 Nb at 2.14 Å
O ×4; neighbours 1 Nb at 1.86 Å, 1 W at 1.98 Å
O ×4
Volume 141.5 Å³ per formula unit, formation energy -1.584 eV/atom

Li2VF6
Space group Pc (No. 7), 18 atoms in the conventional cell
Cell: a = 5.021 Å, b = 5.200 Å, c = 8.846 Å, β = 124.09 °
Li ×2; neighbours 6 F at 1.89–2.11 Å
Li ×2; neighbours 5 F at 1.93–2.17 Å
V ×2; neighbours 6 F at 1.78–1.89 Å
F ×2; neighbours 1 V at 1.88 Å, 2 Li at 1.93–1.98 Å
F ×2; neighbours 1 V at 1.78 Å, 1 Li at 2.06 Å
F ×2; neighbours 1 V at 1.89 Å, 2 Li at 1.89–1.93 Å
F ×2; neighbours 1 V at 1.84 Å, 2 Li at 2.02–2.08 Å
F ×2; neighbours 1 V at 1.80 Å, 2 Li at 2.11–2.17 Å
F ×2; neighbours 1 V at 1.85 Å, 2 Li at 1.97–2.07 Å
Volume 95.6 Å³ per formula unit, formation energy -3.049 eV/atom

Crystal structures (±0.7 kcal/mol per atom)

### Mg2Fe3MoS8
Space group R-3m (No. 166), 42 atoms in the conventional cell
Cell: a = 7.247 Å, c = 17.827 Å
Mg ×6 at 0.6667 0.3333 0.4620
Fe ×9 at 0.1667 0.8333 0.3333
Mo ×3 at 0.3333 0.6667 0.1667
S ×18 at 0.8465 0.1535 0.4140
S ×6 at 0.3333 0.6667 0.4035
Volume 270.4 Å³ per formula unit, formation energy -242 kcal/mol
Same arrangement of atoms: Mg2LaCr3S8, Mg2Dy3TiS8, Li2Co3SbO8, Mg2Sc3CrS8

### CoCuCO5
Space group P2_1/c (No. 14), 32 atoms in the conventional cell
Cell: a = 2.891 Å, b = 9.197 Å, c = 11.310 Å, β = 90.93 °
Co ×4 at 0.4425 0.7673 0.1188
Cu ×4 at 0.9948 0.0041 0.2902
C ×4 at 0.4252 0.7395 0.3734
O ×4 at 0.4240 0.8772 0.3761
O ×4 at 0.4218 0.6711 0.2701
O ×4 at 0.4436 0.6583 0.4626
O ×4 at 0.9491 0.8874 0.1555
O ×4 at 0.9432 0.6442 0.0867
Volume 75.2 Å³ per formula unit, formation energy -189 kcal/mol